Relaxed crystal structure (calculated, from a machine-learned potential, ±0.7 kcal/mol per atom)

KMg3CuV3O12
Space group C2/c (No. 15), 80 atoms in the conventional cell
Cell: a = 12.120 Å, b = 12.693 Å, c = 6.819 Å, β = 111.62 °
K ×4 at 0.5000 0.0160 0.2500; neighbours 10 O at 2.62–3.28 Å
Mg ×8 at 0.2857 0.8379 0.3750; neighbours 6 O at 2.04–2.13 Å
Mg ×4 at 0.5000 0.7406 0.2500; neighbours 6 O at 2.10–2.14 Å
V ×8 at 0.7357 0.1159 0.1216; neighbours 4 O at 1.68–1.74 Å
V ×4 at 0.5000 0.2892 0.2500; neighbours 4 O at 1.72 Å, 1 Cu at 2.64 Å
Cu ×4 at 0.5000 0.4974 0.2500; neighbours 4 O at 1.90–1.96 Å, 1 V at 2.64 Å
O ×8 at 0.3213 0.9950 0.3871; neighbours 1 V at 1.68 Å, 1 Mg at 2.04 Å, 2 K at 2.62–2.67 Å
O ×8 at 0.6089 0.3805 0.2680; neighbours 1 V at 1.73 Å, 1 Cu at 1.96 Å, 1 Mg at 2.07 Å
O ×8 at 0.5359 0.2160 0.4768; neighbours 1 V at 1.72 Å, 2 Mg at 2.13 Å, 1 K at 2.92 Å
O ×8 at 0.8871 0.1086 0.1752; neighbours 1 V at 1.74 Å, 1 Cu at 1.90 Å, 1 Mg at 2.10 Å
O ×8 at 0.7152 0.1855 0.3218; neighbours 1 V at 1.72 Å, 2 Mg at 2.09 Å, 1 K at 3.28 Å
O ×8 at 0.3414 0.8284 0.1215; neighbours 1 V at 1.73 Å, 2 Mg at 2.08–2.11 Å, 1 K at 2.98 Å
Volume 243.8 Å³ per formula unit, formation energy -1162 kcal/mol

* * *

Relaxed crystal structures (±0.05 eV/atom)

### Dy12Os5C15
Space group P-62m (No. 189), 32 atoms in the conventional cell
Cell: a = 10.633 Å, c = 5.011 Å
Dy ×3 at 0.7944 0.0000 0.5000
Dy ×6 at 0.2719 0.4567 0.0000
Dy ×3 at 0.4322 0.0000 0.5000
Os ×3 at 0.1595 0.0000 0.0000
Os ×2 at 0.3333 0.6667 0.5000
C ×3 at 0.3357 0.0000 0.0000
C ×3 at 0.7883 0.0000 0.0000
C ×3 at 0.4612 0.0000 0.0000
C ×6 at 0.2799 0.4666 0.5000
Volume 490.6 Å³ per formula unit, formation energy -0.425 eV/atom
Same arrangement of atoms: Tm12Os5C15, Tb12Os5C15, Er12Os5C15, Pr12Os5C15

### HgSn4H124B44C24N8Cl2
Space group I-42m (No. 121), 414 atoms in the conventional cell
Cell: a = 14.614 Å, c = 19.893 Å
Sn ×8 at 0.1160 0.1160 0.9365
Hg ×2 at 0.5000 0.5000 0.5000
B ×16 at 0.7124 0.6220 0.3446
B ×16 at 0.2743 0.1279 0.9268
B ×8 at 0.2219 0.2219 0.9773
B ×16 at 0.3241 0.2381 0.9312
B ×16 at 0.3183 0.1789 0.8532
B ×8 at 0.7287 0.7287 0.3052
B ×8 at 0.2989 0.2989 0.8563
H ×16 at 0.5420 0.8953 0.1802
H ×16 at 0.2228 0.3570 0.6237
H ×16 at 0.7064 0.5544 0.3114
H ×16 at 0.3123 0.0638 0.9517
H ×8 at 0.2242 0.2242 0.0374
H ×16 at 0.3949 0.2497 0.9601
H ×16 at 0.8846 0.6472 0.3267
H ×8 at 0.2325 0.2325 0.7456
H ×8 at 0.8518 0.8518 0.3324
H ×16 at 0.6822 0.9635 0.1555
H ×16 at 0.6957 0.8685 0.2111
H ×16 at 0.5702 0.9628 0.0725
H ×16 at 0.0963 0.3518 0.5414
H ×16 at 0.9831 0.3758 0.5708
H ×16 at 0.0874 0.2421 0.7054
H ×16 at 0.9974 0.2452 0.6444
H ×16 at 0.1125 0.2265 0.6181
C ×16 at 0.6781 0.8895 0.1604
C ×16 at 0.0555 0.3902 0.5775
C ×16 at 0.0688 0.2610 0.6544
N ×16 at 0.5826 0.8610 0.1459
Cl ×4 at 0.5000 0.0000 0.2500
Volume 2124.3 Å³ per formula unit, formation energy -0.166 eV/atom

### YPdSb
Space group F-43m (No. 216), 12 atoms in the conventional cell
Cell: a = 6.791 Å
Y ×4 at 0.0000 0.0000 0.0000
Sb ×4 at 0.7500 0.7500 0.2500
Pd ×4 at 0.7500 0.2500 0.2500
Volume 78.3 Å³ per formula unit, formation energy -0.448 eV/atom
Same arrangement of atoms: KBaSn, NbCoSn, TiPtSn, TiRuTe

### KLiTm2Mo4O16
Space group C2/c (No. 15), 96 atoms in the conventional cell
Cell: a = 5.138 Å, b = 12.428 Å, c = 19.222 Å, β = 93.16 °
K ×4 at 0.5000 0.0325 0.7500
Li ×4 at 0.5000 0.3153 0.7500
Tm ×8 at 0.4984 0.1473 0.5317
Mo ×8 at 0.5145 0.4385 0.5924
Mo ×8 at 0.0070 0.2443 0.6474
O ×8 at 0.6643 0.3307 0.5423
O ×8 at 0.8622 0.3633 0.6726
O ×8 at 0.7633 0.4815 0.9634
O ×8 at 0.8184 0.2633 0.9332
O ×8 at 0.6181 0.4121 0.8287
O ×8 at 0.7252 0.4509 0.1019
O ×8 at 0.7474 0.1509 0.6316
O ×8 at 0.7711 0.2056 0.7862
Volume 306.4 Å³ per formula unit, formation energy -2.555 eV/atom

### MgCuFe5O8
Space group C2/m (No. 12), 30 atoms in the conventional cell
Cell: a = 10.381 Å, b = 5.872 Å, c = 6.778 Å, β = 129.63 °
Mg ×2 at 0.0000 0.0000 0.0000
Fe ×4 at 0.1865 0.5000 0.4881
Fe ×4 at 0.2500 0.7500 0.0000
Fe ×2 at 0.0000 0.5000 0.0000
Cu ×2 at 0.5000 0.5000 0.5000
O ×4 at 0.0720 0.5000 0.7883
O ×4 at 0.4035 0.5000 0.1687
O ×8 at 0.1796 0.7471 0.2348
Volume 159.1 Å³ per formula unit, formation energy -1.598 eV/atom

### KPrDyFeO6
Space group P1 (No. 1), 10 atoms in the conventional cell
Cell: a = 5.572 Å, b = 5.598 Å, c = 5.625 Å, α = 90.27 °, β = 119.09 °, γ = 119.23 °
K ×1 at 0.4977 0.2469 0.7478
Pr ×1 at 0.5011 0.7352 0.2698
Dy ×1 at 0.0001 0.9970 0.9988
Fe ×1 at 0.9997 0.4988 0.4982
O ×1 at 0.5376 0.3156 0.2909
O ×1 at 0.4622 0.7112 0.6853
O ×1 at 0.9523 0.1982 0.6523
O ×1 at 0.9773 0.7720 0.3116
O ×1 at 0.9866 0.3125 0.2187
O ×1 at 0.0853 0.7127 0.8266
Volume 126.9 Å³ per formula unit, formation energy -2.542 eV/atom

### NaMg6Mo
Space group P-6m2 (No. 187), 8 atoms in the conventional cell
Cell: a = 6.221 Å, c = 4.987 Å
Na ×1 at 0.0000 0.0000 0.0000
Mg ×3 at 0.4878 0.5122 0.0000
Mg ×3 at 0.8303 0.1697 0.5000
Mo ×1 at 0.3333 0.6667 0.5000
Volume 167.2 Å³ per formula unit, formation energy 0.243 eV/atom
Same arrangement of atoms: KMg6Ti, CaMg6Nb, Mg6FeNi, LiMg6Zr

### P2S3
Space group P2_1/m (No. 11), 20 atoms in the conventional cell
Cell: a = 6.593 Å, b = 10.540 Å, c = 6.693 Å, β = 90.50 °
P ×4 at 0.7515 0.1115 0.7316
P ×2 at 0.7926 0.2500 0.4794
P ×2 at 0.3181 0.2500 0.6076
S ×4 at 0.8962 0.5471 0.7484
S ×4 at 0.4356 0.0891 0.7592
S ×2 at 0.8521 0.2500 0.9399
S ×2 at 0.5093 0.2500 0.3492
Volume 116.3 Å³ per formula unit, formation energy -0.196 eV/atom